# Crystal structure (calculated, ±0.03 eV/atom)

### Ba6Y2Ru3PtO18
Space group P3m1 (No. 156), 30 atoms in the conventional cell
Cell: a = 5.860 Å, c = 14.559 Å
Ba ×1 at 0.0000 0.0000 0.5899
Ba ×1 at 0.3333 0.6667 0.4043
Ba ×1 at 0.3333 0.6667 0.0950
Ba ×1 at 0.0000 0.0000 0.8993
Ba ×1 at 0.6667 0.3333 0.2537
Ba ×1 at 0.6667 0.3333 0.7484
Y ×1 at 0.6667 0.3333 0.5005
Y ×1 at 0.6667 0.3333 0.9974
Ru ×1 at 0.3333 0.6667 0.6641
Ru ×1 at 0.3333 0.6667 0.8375
Ru ×1 at 0.0000 0.0000 0.1570
Pt ×1 at 0.0000 0.0000 0.3389
O ×3 at 0.8421 0.1579 0.0866
O ×3 at 0.4907 0.5093 0.9117
O ×3 at 0.4911 0.5089 0.5919
O ×3 at 0.8411 0.1589 0.4168
O ×3 at 0.1524 0.8476 0.2468
O ×3 at 0.1782 0.8218 0.7510
Volume 432.9 Å³ per formula unit, formation energy -2.452 eV/atom